Relaxed crystal structure (calculated, ±1.2 kcal/mol per atom)

### Mg16CdAl12
Space group R3m (No. 160), 87 atoms in the conventional cell
Cell: a = 14.753 Å, c = 9.165 Å
Mg ×9 at 0.4023 0.2011 0.8857; neighbours 5 Al at 2.93–3.14 Å, 7 Mg at 3.03–3.15 Å, 1 Cd at 3.53 Å
Mg ×3 at 0.6667 0.3333 0.3314; neighbours 1 Cd at 3.06 Å, 3 Mg at 3.14 Å, 12 Al at 3.18–3.22 Å
Mg ×9 at 0.2308 0.1154 0.1147; neighbours 4 Mg at 3.03–3.14 Å, 6 Al at 3.06–3.10 Å
Mg ×9 at 0.8707 0.4353 0.8368; neighbours 5 Al at 2.92–3.19 Å, 1 Cd at 2.99 Å, 6 Mg at 3.10–3.18 Å
Mg ×18 at 0.3608 0.3208 0.6395; neighbours 5 Al at 2.86–3.14 Å, 7 Mg at 3.04–3.19 Å
Al ×9 at 0.0856 0.5428 0.7279; neighbours 3 Al at 2.68–2.74 Å, 8 Mg at 2.92–3.22 Å
Al ×9 at 0.5418 0.2709 0.6321; neighbours 3 Al at 2.68–2.76 Å, 8 Mg at 2.93–3.18 Å
Al ×18 at 0.1859 0.1846 0.8183; neighbours 3 Al at 2.70–2.76 Å, 7 Mg at 2.86–3.19 Å, 1 Cd at 3.08 Å
Cd ×3 at 0.6667 0.3333 0.9970; neighbours 7 Mg at 2.99–3.53 Å, 6 Al at 3.08 Å
Volume 575.9 Å³ per formula unit, formation energy -15 kcal/mol
Same arrangement of atoms: Mg16Al12Pb, Mg16Al12Tl